Relaxed crystal structures (calculated, machine-learned potential, ±0.03 eV per atom)

Fe10O9F11
Space group C2 (No. 5), 60 atoms in the conventional cell
Cell: a = 6.447 Å, b = 6.636 Å, c = 15.218 Å, β = 90.43 °
Fe ×2 at 0.5000 0.5003 0.0000; neighbours 2 O at 1.93 Å, 4 F at 2.06 Å
Fe ×4 at 0.9719 0.0113 0.2078; neighbours 2 O at 1.86 Å, 4 F at 2.01–2.06 Å
Fe ×4 at 0.9705 0.0240 0.4024; neighbours 3 O at 1.87–1.91 Å, 3 F at 2.06–2.16 Å
Fe ×4 at 0.5124 0.0044 0.0931; neighbours 3 O at 1.90–1.95 Å, 3 F at 2.03–2.19 Å
Fe ×2 at 0.5000 0.9819 0.5000; neighbours 3 O at 1.89–1.92 Å, 3 F at 2.06–2.12 Å
Fe ×4 at 0.5137 0.9779 0.2989; neighbours 3 O at 1.89 Å, 3 F at 2.09–2.12 Å
O ×4 at 0.4899 0.6931 0.3009; neighbours 3 Fe at 1.86–1.91 Å
O ×2 at 0.5000 0.6969 0.5000; neighbours 3 Fe at 1.89 Å
O ×4 at 0.2987 0.0036 0.0022; neighbours 3 Fe at 1.90–1.95 Å
O ×4 at 0.3181 0.0003 0.5991; neighbours 3 Fe at 1.87–1.92 Å
O ×4 at 0.3162 0.9991 0.8021; neighbours 3 Fe at 1.86–1.93 Å
F ×4 at 0.4942 0.6985 0.1045; neighbours 3 Fe at 2.01–2.06 Å
F ×4 at 0.2876 0.9982 0.1999; neighbours 3 Fe at 2.04–2.19 Å
F ×4 at 0.2881 0.9946 0.3983; neighbours 3 Fe at 2.06–2.11 Å
F ×4 at 0.4951 0.3077 0.1063; neighbours 3 Fe at 2.03–2.06 Å
F ×2 at 0.5000 0.3020 0.5000; neighbours 3 Fe at 2.10–2.12 Å
F ×4 at 0.4864 0.2966 0.3011; neighbours 3 Fe at 2.01–2.16 Å
Volume 325.5 Å³ per formula unit, formation energy -63.63 eV per formula unit

Fe6O5F7
Space group P1 (No. 1), 18 atoms in the conventional cell
Cell: a = 4.629 Å, b = 5.562 Å, c = 7.669 Å, α = 85.72 °, β = 88.44 °, γ = 87.79 °
Fe ×1 at 0.5532 0.8303 0.6599; neighbours 3 O at 1.88–1.91 Å, 3 F at 2.13–2.18 Å
Fe ×1 at 0.5021 0.4877 0.0104; neighbours 3 O at 1.90–1.98 Å, 3 F at 2.03–2.08 Å
Fe ×1 at 0.5070 0.1640 0.3209; neighbours 3 O at 1.90–1.96 Å, 3 F at 2.03–2.09 Å
Fe ×1 at 0.9627 0.3332 0.6769; neighbours 2 O at 1.85–1.89 Å, 4 F at 1.97–2.07 Å
Fe ×1 at 0.0112 0.6676 0.3362; neighbours 2 O at 1.93–1.97 Å, 4 F at 2.06–2.11 Å
Fe ×1 at 0.9670 0.0058 0.9897; neighbours 2 O at 1.84–1.88 Å, 4 F at 1.97–2.08 Å
O ×1 at 0.8041 0.0390 0.7666; neighbours 3 Fe at 1.88–1.91 Å
O ×1 at 0.7079 0.2047 0.1015; neighbours 3 Fe at 1.84–1.90 Å
O ×1 at 0.6928 0.5385 0.7772; neighbours 3 Fe at 1.85–1.98 Å
O ×1 at 0.6948 0.8717 0.4281; neighbours 3 Fe at 1.88–1.97 Å
O ×1 at 0.3035 0.4627 0.2335; neighbours 3 Fe at 1.92–1.96 Å
F ×1 at 0.7972 0.3637 0.4419; neighbours 3 Fe at 1.97–2.09 Å
F ×1 at 0.8014 0.7060 0.0949; neighbours 3 Fe at 1.97–2.11 Å
F ×1 at 0.2933 0.1352 0.5651; neighbours 3 Fe at 2.06–2.13 Å
F ×1 at 0.2983 0.8018 0.9031; neighbours 3 Fe at 2.00–2.18 Å
F ×1 at 0.2008 0.9695 0.2180; neighbours 3 Fe at 2.03–2.08 Å
F ×1 at 0.1977 0.6254 0.5806; neighbours 3 Fe at 2.07–2.16 Å
F ×1 at 0.2050 0.2933 0.8956; neighbours 3 Fe at 2.04–2.05 Å
Volume 196.7 Å³ per formula unit, formation energy -38.29 eV per formula unit

Fe4OF7
Space group Cmc2_1 (No. 36), 48 atoms in the conventional cell
Cell: a = 6.350 Å, b = 13.581 Å, c = 6.546 Å
Fe ×4 at 0.5000 0.8738 0.0085; neighbours 6 F at 1.97–2.11 Å
Fe ×4 at 0.0000 0.8749 0.9716; neighbours 1 O at 1.81 Å, 5 F at 2.00–2.02 Å
Fe ×8 at 0.7610 0.8754 0.5096; neighbours 1 O at 1.94 Å, 5 F at 2.09–2.13 Å
O ×4 at 0.0000 0.8721 0.6952; neighbours 3 Fe at 1.81–1.94 Å
F ×8 at 0.2395 0.9694 0.0001; neighbours 3 Fe at 2.00–2.11 Å
F ×4 at 0.5000 0.8776 0.7070; neighbours 3 Fe at 1.97–2.10 Å
F ×4 at 0.5000 0.8775 0.3144; neighbours 3 Fe at 2.00–2.09 Å
F ×4 at 0.5000 0.6256 0.7803; neighbours 3 Fe at 2.02–2.13 Å
F ×8 at 0.7629 0.7794 0.0018; neighbours 3 Fe at 2.00–2.11 Å
Volume 141.1 Å³ per formula unit, formation energy -28.07 eV per formula unit